Crystal structures (computed, from a machine-learned potential, ±0.03 eV/atom)

MgFe6O6F6
Space group P1 (No. 1), 19 atoms in the conventional cell
Cell: a = 3.030 Å, b = 6.619 Å, c = 11.064 Å, α = 73.09 °, β = 89.73 °, γ = 89.83 °
Mg ×1; neighbours 3 F at 1.94–2.02 Å, 3 O at 1.97–2.09 Å
Fe ×1; neighbours 3 O at 1.91 Å, 3 F at 2.04–2.11 Å
Fe ×1; neighbours 3 O at 1.88–1.97 Å, 3 F at 2.17–2.23 Å
Fe ×1; neighbours 3 O at 1.83–1.94 Å, 2 F at 2.12 Å
Fe ×1; neighbours 3 O at 1.84–1.87 Å, 3 F at 2.18–2.46 Å
Fe ×1; neighbours 3 F at 2.03–2.09 Å, 3 O at 2.07–2.23 Å
Fe ×1; neighbours 3 O at 1.91 Å, 3 F at 2.09–2.12 Å
O ×1; neighbours 3 Fe at 1.87 Å
O ×1; neighbours 3 Fe at 1.94–2.07 Å, 1 Mg at 1.97 Å
O ×1; neighbours 3 Fe at 1.84–1.92 Å
O ×1; neighbours 3 Fe at 1.97–2.23 Å, 2 Mg at 2.08 Å
O ×1; neighbours 3 Fe at 1.83–1.92 Å
O ×1; neighbours 3 Fe at 1.91 Å
F ×1; neighbours 3 Fe at 2.09 Å
F ×1; neighbours 2 Mg at 2.02 Å, 2 Fe at 2.38–2.46 Å
F ×1; neighbours 3 Fe at 2.04–2.09 Å
F ×1; neighbours 3 Fe at 2.11–2.17 Å
F ×1; neighbours 1 Mg at 1.94 Å, 3 Fe at 2.18–2.23 Å
F ×1; neighbours 3 Fe at 2.03–2.13 Å
Volume 212.3 Å³ per formula unit, formation energy -2.140 eV/atom

BaPrFeSnO6
Space group F-43m (No. 216), 40 atoms in the conventional cell
Cell: a = 7.998 Å
Ba ×4; neighbours 12 O at 2.83 Å
Pr ×4; neighbours 12 O at 2.83 Å
Fe ×4; neighbours 6 O at 1.98 Å
Sn ×4; neighbours 6 O at 2.02 Å
O ×24; neighbours 1 Fe at 1.98 Å, 1 Sn at 2.02 Å, 2 Pr at 2.83 Å, 2 Ba at 2.83 Å
Volume 127.9 Å³ per formula unit, formation energy -2.581 eV/atom

LiTi2O4
Space group C2/m (No. 12), 28 atoms in the conventional cell
Cell: a = 11.919 Å, b = 3.976 Å, c = 6.484 Å, β = 107.02 °
Li ×4; neighbours 5 O at 1.99–2.02 Å
Ti ×4; neighbours 6 O at 1.78–2.28 Å, 2 Ti at 2.86 Å
Ti ×4; neighbours 6 O at 1.85–2.11 Å, 2 Ti at 2.86 Å
O ×4; neighbours 2 Ti at 1.78–1.85 Å
O ×4; neighbours 1 Li at 2.02 Å, 4 Ti at 2.03–2.28 Å
O ×4; neighbours 2 Li at 1.99–2.02 Å, 3 Ti at 2.00–2.02 Å
O ×4; neighbours 2 Li at 1.99 Å, 3 Ti at 2.00–2.11 Å
Volume 73.4 Å³ per formula unit, formation energy -3.031 eV/atom